Lowest-energy products of mixtures of solids, 0 K (calculated)

Na2Te + Gd2Te3: no products of lower energy found
2 In2O3 + 3 EuO → In + 3 EuInO3   -256 ± 30 kJ/mol
Ir2S3 + 3 Cs2S → 2 Ir + 6 CsS   -46 ± 50 kJ/mol
LaBr3 + BaBr2: no products of lower energy found
Tb2O3 + 3 MoO3 → Tb2Mo3O12   -171 ± 30 kJ/mol
TcF4 + FeF3: no products of lower energy found
ErN + Ca: no products of lower energy found
Gd2O3 + 3 Al → GdAl2 + GdAlO3   -125 ± 15 kJ/mol

---

AuBr3 + 3 FeBr2 -> Au + 3 FeBr3
Formation energies (kcal/mol): AuBr3 -9.4; FeBr2 -55.9; Au 0.0; FeBr3 -60.5.
ΔE = 1×(0.0) + 3×(-60.5) − 1×(-9.4) − 3×(-55.9) ≈ -4 ± 6 kcal/mol

AuCl3 + LuCl3: no products of lower energy found

4 AgCl + Zr -> 4 Ag + ZrCl4
Formation energies (kcal/mol): AgCl -30.5; Zr 0.0; Ag 0.0; ZrCl4 -236.2.
ΔE = 4×(0.0) + 1×(-236.2) − 4×(-30.5) − 1×(0.0) ≈ -114 ± 4 kcal/mol

HfSe2 + Dy2Se3: no products of lower energy found

---

Pr2Te3 + ZrTe2: no products of lower energy found
3 SiTe2 + 4 Al -> 3 Si + 2 Al2Te3   -568 ± 50 kJ/mol
ScI3 + HoI3: no products of lower energy found
RuSe2 + Ir: no products of lower energy found

---

Dy2Te3 + Cr: no products of lower energy found

CF4 + IrF4: no products of lower energy found

CsBr + 2 HgBr2 → CsHg2Br5
Formation energies (kJ/mol): CsBr -400.1; HgBr2 -162.7; CsHg2Br5 -749.2.
ΔE = 1×(-749.2) − 1×(-400.1) − 2×(-162.7) ≈ -24 ± 6 kJ/mol

GeF4 + CdF2: no products of lower energy found

La2S3 + PtS: no products of lower energy found

YbBr3 + HBr: no products of lower energy found

K2S + Pt: no products of lower energy found

ZrF4 + SnF4: no products of lower energy found

3 P2S5 + 10 Al → 6 P + 5 Al2S3
Formation energies (kJ/mol): P2S5 -135; Al 0; P 0; Al2S3 -638.
ΔE = 6×(0) + 5×(-638) − 3×(-135) − 10×(0) = -2785 ± 100 kJ/mol

RhI3 + ZnI2: no products of lower energy found

---

PmBr3 + 3 Cs → Pm + 3 CsBr   -97 ± 3 kcal/mol
AcN + In: no products of lower energy found
MnCl2 + TlCl3: no products of lower energy found
Rh2O3 + B2O3: no products of lower energy found
ReCl4 + 2 Cd → Re + 2 CdCl2   -107 ± 3 kcal/mol
SiS2 + 2 MnS → Mn2SiS4   -8 ± 4 kcal/mol
CdCl2 + Sm → Cd + SmCl2   -97 ± 1.8 kcal/mol
3 HgCl2 + 2 Ga → 3 Hg + 2 GaCl3   -85 ± 5 kcal/mol

---

K2S + Tl2S: no products of lower energy found

BaBr2 + Ti: no products of lower energy found

ReSe2 + CeSe2: no products of lower energy found

18 ReF7 + 21 U ⟶ 11 Re + 7 ReF6 + 21 UF4
Formation energies (kJ/mol): ReF7 -1486.84; U 0.00; Re 0.00; ReF6 -1388.53; UF4 -1920.61.
ΔE = 11×(0.00) + 7×(-1388.53) + 21×(-1920.61) − 18×(-1486.84) − 21×(0.00) ≈ -23289 ± 80 kJ/mol

TlBr + CaBr2 ⟶ TlCaBr3
Formation energies (kJ/mol): TlBr -165; CaBr2 -672; TlCaBr3 -850.
ΔE = 1×(-850) − 1×(-165) − 1×(-672) = -13 ± 4 kJ/mol

Al2O3 + PbO2: no products of lower energy found